## Relaxed crystal structures (computed, ±0.05 eV per atom)

Na3CoN2
Space group P1 (No. 1), 48 atoms in the conventional cell
Cell: a = 9.053 Å, b = 9.106 Å, c = 9.367 Å, α = 102.41 °, β = 95.30 °, γ = 101.45 °
Na ×1 at 0.2336 0.1014 0.1232
Na ×1 at 0.4506 0.3346 0.5289
Na ×1 at 0.3121 0.2055 0.8353
Na ×1 at 0.9476 0.4803 0.6978
Na ×1 at 0.9924 0.9737 0.3238
Na ×1 at 0.4098 0.7226 0.9809
Na ×1 at 0.2211 0.6255 0.6352
Na ×1 at 0.2502 0.8149 0.2455
Na ×1 at 0.7501 0.7417 0.7313
Na ×1 at 0.0080 0.7311 0.4709
Na ×1 at 0.4763 0.9043 0.7470
Na ×1 at 0.8220 0.4982 0.9529
Na ×1 at 0.7863 0.9729 0.0845
Na ×1 at 0.4819 0.6807 0.4440
Na ×1 at 0.7080 0.6851 0.2171
Na ×1 at 0.0360 0.5148 0.2100
Na ×1 at 0.9466 0.0063 0.6731
Na ×1 at 0.6469 0.2675 0.0846
Na ×1 at 0.7311 0.4925 0.4511
Na ×1 at 0.7185 0.2053 0.6854
Na ×1 at 0.2142 0.3538 0.3168
Na ×1 at 0.0933 0.2473 0.5698
Na ×1 at 0.5250 0.1196 0.3181
Na ×1 at 0.1833 0.4772 0.9443
Co ×1 at 0.1370 0.8789 0.8124
Co ×1 at 0.5456 0.5065 0.8007
Co ×1 at 0.3198 0.0075 0.5254
Co ×1 at 0.0207 0.7969 0.0011
Co ×1 at 0.8970 0.2697 0.3330
Co ×1 at 0.4366 0.4610 0.1493
Co ×1 at 0.6923 0.9547 0.4576
Co ×1 at 0.9703 0.1793 0.9601
N ×1 at 0.0110 0.4502 0.4512
N ×1 at 0.5109 0.4567 0.9769
N ×1 at 0.5094 0.9754 0.5112
N ×1 at 0.0120 0.9752 0.9310
N ×1 at 0.4641 0.6311 0.7237
N ×1 at 0.9558 0.7312 0.1513
N ×1 at 0.2197 0.9353 0.6643
N ×1 at 0.6869 0.4563 0.7040
N ×1 at 0.2519 0.1045 0.3968
N ×1 at 0.1328 0.7042 0.8754
N ×1 at 0.4976 0.3716 0.2797
N ×1 at 0.9934 0.2710 0.8097
N ×1 at 0.7935 0.1127 0.3934
N ×1 at 0.3112 0.5746 0.1959
N ×1 at 0.7675 0.7956 0.4838
N ×1 at 0.9181 0.2428 0.1403
Volume 91.5 Å³ per formula unit, formation energy 0.58 eV per formula unit

Na3CoN6O12
Space group R-3m (No. 166), 66 atoms in the conventional cell
Cell: a = 7.765 Å, c = 14.653 Å
N ×18 at 0.8774 0.1226 0.9271
O ×18 at 0.8770 0.7539 0.8433
O ×18 at 0.5365 0.4635 0.6988
Na ×6 at 0.6667 0.3333 0.0688
Na ×3 at 0.6667 0.3333 0.8333
Co ×3 at 0.3333 0.6667 0.6667
Volume 255.1 Å³ per formula unit, formation energy -15.85 eV per formula unit
Same arrangement of atoms: Na3RhN6O12, Na3IrN6O12

Na3CoN6O12
Space group R-3 (No. 148), 66 atoms in the conventional cell
Cell: a = 7.729 Å, c = 14.682 Å
Na ×6 at 0.3333 0.6667 0.4030
Na ×3 at 0.3333 0.6667 0.1667
Co ×3 at 0.0000 0.0000 0.0000
N ×18 at 0.5292 0.4404 0.2603
O ×18 at 0.1689 0.9267 0.1549
O ×18 at 0.2088 0.4075 0.0348
Volume 253.2 Å³ per formula unit, formation energy -15.88 eV per formula unit

CoNb5N9
Space group P2_1/c (No. 14), 60 atoms in the conventional cell
Cell: a = 9.314 Å, b = 5.303 Å, c = 15.971 Å, β = 125.42 °
Nb ×4 at 0.3633 0.9561 0.0652
Nb ×4 at 0.8265 0.5312 0.0513
Nb ×4 at 0.6694 0.5327 0.2193
Nb ×4 at 0.7028 0.0007 0.3280
Nb ×4 at 0.1487 0.4756 0.3215
Co ×2 at 0.5000 0.5000 0.0000
Co ×2 at 0.0000 0.0000 0.0000
N ×4 at 0.0987 0.0996 0.2870
N ×4 at 0.5276 0.3211 0.2891
N ×4 at 0.7783 0.1791 0.2561
N ×4 at 0.4067 0.2138 0.8992
N ×4 at 0.3059 0.7448 0.9384
N ×4 at 0.8127 0.8380 0.8643
N ×4 at 0.8546 0.3024 0.9654
N ×4 at 0.5891 0.6479 0.9221
N ×4 at 0.1164 0.0965 0.9339
Volume 160.7 Å³ per formula unit, formation energy -8.10 eV per formula unit

Co17Nd2N2
Space group C2/m (No. 12), 42 atoms in the conventional cell
Cell: a = 9.495 Å, b = 8.475 Å, c = 6.431 Å, β = 98.66 °
Nd ×4 at 0.3461 0.0000 0.1551
Co ×4 at 0.0958 0.0000 0.4074
Co ×4 at 0.6536 0.0000 0.3677
Co ×8 at 0.3992 0.2575 0.8379
Co ×4 at 0.5000 0.2162 0.5000
Co ×8 at 0.6391 0.6409 0.7787
Co ×2 at 0.5000 0.5000 0.0000
Co ×4 at 0.2500 0.7500 0.5000
N ×4 at 0.7500 0.7500 0.0000
Volume 255.8 Å³ per formula unit, formation energy -2.69 eV per formula unit

Co2NiN2
Space group R-3m (No. 166), 15 atoms in the conventional cell
Cell: a = 2.727 Å, c = 22.701 Å
Co ×6 at 0.6667 0.3333 0.0477
Ni ×3 at 0.3333 0.6667 0.1667
N ×6 at 0.3333 0.6667 0.2466
Volume 48.7 Å³ per formula unit, formation energy 1.21 eV per formula unit